# Polymorphs of CsBr (computed, ±1.3 kJ/mol)

1) Fm-3m, 92.7 Å³ per formula unit, energy above the lowest 3.7 kJ/mol; a = 7.185 Å
   Cs (0.500, 0.000, 0.000): 6 Br at 3.59 Å
   Br (0.000, 0.000, 0.000): 6 Cs at 3.59 Å

2) Pm-3m, 76.1 Å³ per formula unit, energy above the lowest 0.0 kJ/mol; a = 4.237 Å
   Cs (0.500, 0.500, 0.500): 8 Br at 3.67 Å
   Br (0.000, 0.000, 0.000): 8 Cs at 3.67 Å

* * *

# Polymorphs of CsC3N3Se3 (±6 kJ/mol)

A) P-1, 225.2 Å³ per formula unit, energy above the lowest 0.0 kJ/mol
   Cs: 8 N at 3.14–4.00 Å, 2 Se at 3.88 Å
   C: 1 N at 1.16 Å, 1 Se at 1.83 Å
   Se: 1 C at 1.83 Å, 1 to 2 Se at 2.65 Å, 0 to 1 Cs at 3.88 Å
   N: 1 C at 1.16 Å, 2 to 4 Cs at 3.14–4.00 Å

B) C2/c, 225.1 Å³ per formula unit, energy above the lowest 0.0 kJ/mol
   Cs: 8 N at 3.15–3.95 Å, 2 Se at 3.89 Å
   C: 1 N at 1.16 Å, 1 Se at 1.83 Å
   Se: 1 C at 1.83 Å, 1 to 2 Se at 2.65 Å, 0 to 1 Cs at 3.89 Å
   N: 1 C at 1.16 Å, 2 to 4 Cs at 3.15–3.95 Å

* * *

# Polymorphs of CsCN (±0.5 kcal/mol)

a) P2_12_12_1, 87.4 Å³ per formula unit, energy above the lowest 1.2 kcal/mol; a = 4.865 Å, b = 8.493 Å, c = 16.929 Å
   Cs (0.744, 0.625, 0.371): 4 N at 3.25–3.51 Å
   Cs (0.228, 0.132, 0.379): 5 N at 3.15–3.65 Å
   C (0.707, 0.986, 0.259): 1 N at 1.18 Å
   C (0.715, 0.943, 0.485): 1 N at 1.18 Å
   N (0.895, 0.903, 0.246): 1 C at 1.18 Å, 4 Cs at 3.18–3.38 Å
   N (0.774, 0.056, 0.521): 1 C at 1.18 Å, 5 Cs at 3.15–3.65 Å

b) Cc, 88.8 Å³ per formula unit, energy above the lowest 0.0 kcal/mol; a = 8.251 Å, b = 5.114 Å, c = 8.811 Å, β = 107.2 °
   Cs (0.258, 0.307, 0.540): 5 N at 3.17–3.78 Å
   C (0.534, 0.323, 0.327): 1 N at 1.18 Å
   N (0.484, 0.153, 0.236): 1 C at 1.18 Å, 5 Cs at 3.17–3.78 Å